Relaxed crystal structure (calculated, from a machine-learned potential, ±0.03 eV per atom)

### Li5Co3O8
Space group P-1 (No. 2), 16 atoms in the conventional cell
Cell: a = 2.799 Å, b = 4.916 Å, c = 9.413 Å, α = 101.32 °, β = 90.15 °, γ = 90.05 °
Li ×1 at 0.0000 0.0000 0.0000; neighbours 6 O at 2.12–2.15 Å
Li ×2 at 0.5071 0.2527 0.2479; neighbours 6 O at 1.96–2.14 Å
Li ×1 at 0.0000 0.5000 0.5000; neighbours 6 O at 2.06–2.11 Å
Li ×1 at 0.5000 0.5000 0.0000; neighbours 6 O at 2.01–2.03 Å
Co ×2 at 0.0049 0.2567 0.7549; neighbours 6 O at 1.77–1.96 Å
Co ×1 at 0.5000 0.0000 0.5000; neighbours 6 O at 1.90 Å
O ×2 at 0.4974 0.1348 0.8597; neighbours 2 Co at 1.86–1.89 Å, 4 Li at 1.97–2.12 Å
O ×2 at 0.0041 0.4037 0.1381; neighbours 1 Co at 1.77 Å, 5 Li at 1.96–2.15 Å
O ×2 at 0.4946 0.6530 0.3693; neighbours 3 Co at 1.90–1.93 Å, 3 Li at 2.07–2.11 Å
O ×2 at 0.0010 0.9017 0.6172; neighbours 3 Co at 1.90–1.96 Å, 3 Li at 2.06–2.14 Å
Volume 127.0 Å³ per formula unit, formation energy -27.17 eV per formula unit